## MgMn3SnO8 polymorphs (calculated, machine-learned potential, ±7 meV/atom)

a) C2/m, 155.6 Å³ per formula unit, energy above the lowest 25 meV/atom
   Mg: 6 O at 2.09–2.11 Å
   Mn: 6 O at 1.91–2.24 Å
   Sn: 6 O at 2.03–2.09 Å
   O: 2 to 3 Mn at 1.91–2.24 Å, 0 to 1 Mg at 2.09–2.11 Å, 0 to 1 Sn at 2.03–2.09 Å
b) C2/m, 148.7 Å³ per formula unit, energy above the lowest 38 meV/atom
   Mg: 6 O at 2.07–2.26 Å
   Mn: 6 O at 1.90–2.17 Å
   Sn: 6 O at 2.07–2.13 Å
   O: 2 to 3 Mn at 1.90–2.17 Å, 0 to 1 Sn at 2.07–2.13 Å, 0 to 1 Mg at 2.07–2.26 Å
c) P1, 151.2 Å³ per formula unit, energy above the lowest 0 meV/atom
   Mg: 4 O at 1.97–2.03 Å
   Mn: 6 O at 1.84–2.23 Å
   Sn: 6 O at 2.02–2.08 Å
   O: 2 to 3 Mn at 1.84–2.23 Å, 0 to 1 Sn at 2.02–2.08 Å, 0 to 1 Mg at 1.97–2.03 Å

---

## Li2MnSnS4 polymorphs

A) Pc, 173.5 Å³ per formula unit, relative energy 0 meV/atom
   Li: 4 S at 2.41–2.45 Å
   Li: 4 S at 2.39–2.42 Å
   Mn: 4 S at 2.42–2.44 Å
   Sn: 4 S at 2.38 Å
   S: 1 Sn at 2.38 Å, 2 Li at 2.41–2.43 Å, 1 Mn at 2.43 Å
   S: 1 Sn at 2.39 Å, 2 Li at 2.42–2.45 Å, 1 Mn at 2.44 Å
   S: 1 Sn at 2.39 Å, 2 Li at 2.42–2.44 Å, 1 Mn at 2.44 Å
   S: 1 Sn at 2.39 Å, 2 Li at 2.39–2.41 Å, 1 Mn at 2.42 Å
B) Pna2_1, 173.8 Å³ per formula unit, relative energy 0 meV/atom
   Li: 4 S at 2.39–2.42 Å
   Li: 4 S at 2.41–2.45 Å
   Mn: 4 S at 2.42–2.45 Å
   Sn: 4 S at 2.38 Å
   S: 1 Sn at 2.38 Å, 2 Li at 2.41–2.43 Å, 1 Mn at 2.44 Å
   S: 1 Sn at 2.39 Å, 2 Li at 2.39–2.41 Å, 1 Mn at 2.42 Å
   S: 1 Sn at 2.39 Å, 2 Li at 2.42–2.44 Å, 1 Mn at 2.45 Å
   S: 1 Sn at 2.39 Å, 2 Li at 2.42–2.45 Å, 1 Mn at 2.44 Å

---

## Average Li voltages between lowest structures, 0 K (±0.13 V)

composition without Li,step,Li per unit of it,voltage against Li metal (V)
Mn3SnP4O16,Mn3SnP4O16 to Li4Mn3SnP4O16,0 to 4,3.32